Solid-state reactions, energies at 0 K (computed)

3 MoO3 + Tb2O3 = Tb2Mo3O12
Formation energies (eV): MoO3 -7.804; Tb2O3 -19.273; Tb2Mo3O12 -44.455.
ΔE = 1×(-44.455) − 3×(-7.804) − 1×(-19.273) ≈ -1.77 ± 0.3 eV

Fe2O3 + 2 K2O = K4Fe2O5
Formation energies (eV): Fe2O3 -8.605; K2O -3.628; K4Fe2O5 -18.950.
ΔE = 1×(-18.950) − 1×(-8.605) − 2×(-3.628) ≈ -3.09 ± 0.18 eV


Crystal structures (±0.03 eV per atom)

### MgMn6O7F5
Space group P1 (No. 1), 19 atoms in the conventional cell
Cell: a = 5.240 Å, b = 5.654 Å, c = 7.302 Å, α = 84.61 °, β = 86.09 °, γ = 82.73 °
Mg ×1 at 0.9822 0.0188 0.5086
Mn ×1 at 0.5141 0.4847 0.0101
Mn ×1 at 0.5025 0.1578 0.3281
Mn ×1 at 0.5295 0.8184 0.6586
Mn ×1 at 0.9412 0.6172 0.3058
Mn ×1 at 0.0371 0.5147 0.7943
Mn ×1 at 0.0041 0.9877 0.0132
O ×1 at 0.8652 0.6833 0.5614
O ×1 at 0.8479 0.9455 0.2506
O ×1 at 0.8303 0.2847 0.9404
O ×1 at 0.6184 0.4522 0.2534
O ×1 at 0.6155 0.1204 0.5617
O ×1 at 0.4145 0.5379 0.7645
O ×1 at 0.1547 0.6552 0.0750
F ×1 at 0.7153 0.7992 0.9071
F ×1 at 0.3212 0.8721 0.4147
F ×1 at 0.3426 0.1529 0.0943
F ×1 at 0.1121 0.3128 0.4086
F ×1 at 0.1656 0.9893 0.7495
Volume 213.3 Å³ per formula unit, formation energy -44.91 eV per formula unit

### Ag4NiP6O24
Space group P-1 (No. 2), 35 atoms in the conventional cell
Cell: a = 6.321 Å, b = 8.925 Å, c = 9.344 Å, α = 87.07 °, β = 71.38 °, γ = 74.64 °
Ni ×1 at 0.0000 0.0000 0.0000
Ag ×2 at 0.2323 0.3202 0.4489
Ag ×2 at 0.0491 0.3737 0.1217
P ×2 at 0.2873 0.7126 0.4893
P ×2 at 0.9230 0.1691 0.7323
P ×2 at 0.4488 0.5498 0.2003
O ×2 at 0.8946 0.3694 0.4283
O ×2 at 0.5896 0.2347 0.4208
O ×2 at 0.1759 0.8540 0.4027
O ×2 at 0.4761 0.6003 0.3556
O ×2 at 0.0479 0.9827 0.1924
O ×2 at 0.8755 0.7638 0.3335
O ×2 at 0.2949 0.7083 0.1596
O ×2 at 0.6785 0.5081 0.0862
O ×2 at 0.3038 0.4349 0.2414
O ×2 at 0.0473 0.1780 0.9875
O ×2 at 0.5039 0.8892 0.8860
O ×2 at 0.4746 0.0364 0.2271
Volume 481.4 Å³ per formula unit, formation energy -51.16 eV per formula unit


Crystal structures (±0.05 eV/atom)

H6OF4
Space group P-1 (No. 2), 22 atoms in the conventional cell
Cell: a = 5.471 Å, b = 6.222 Å, c = 6.809 Å, α = 116.27 °, β = 96.89 °, γ = 107.95 °
H ×2 at 0.4218 0.2253 0.9996; neighbours 1 O at 0.98 Å
H ×2 at 0.3604 0.2363 0.7616; neighbours 1 O at 1.03 Å
H ×2 at 0.1130 0.0835 0.8371; neighbours 1 O at 0.99 Å
H ×2 at 0.1458 0.5832 0.7579; neighbours 1 F at 0.95 Å
H ×2 at 0.7298 0.2978 0.6117; neighbours 1 F at 0.99 Å
H ×2 at 0.7043 0.8079 0.6123; neighbours 1 F at 0.98 Å
O ×2 at 0.2898 0.2331 0.8942; neighbours 3 H at 0.98–1.03 Å
F ×2 at 0.3012 0.7452 0.8439; neighbours 1 H at 0.95 Å
F ×2 at 0.9177 0.3146 0.6251; neighbours 1 H at 0.99 Å
F ×2 at 0.4686 0.2667 0.5953
F ×2 at 0.1708 0.1373 0.2420; neighbours 1 H at 0.98 Å
Volume 94.3 Å³ per formula unit, formation energy -1.542 eV/atom

Li5Cr3FeO8
Space group P2_13 (No. 198), 68 atoms in the conventional cell
Cell: a = 8.311 Å
Li ×12 at 0.8952 0.5963 0.8877; neighbours 6 O at 1.95–2.38 Å
Li ×4 at 0.7472 0.2472 0.2528; neighbours 4 O at 1.87 Å
Li ×4 at 0.6050 0.6050 0.6050; neighbours 6 O at 2.00–2.32 Å
Cr ×12 at 0.6262 0.1251 0.6236; neighbours 6 O at 1.99–2.01 Å
Fe ×4 at 0.6242 0.3758 0.8758; neighbours 6 O at 2.12 Å
O ×12 at 0.6331 0.1213 0.8633; neighbours 3 Li at 1.95–2.00 Å, 2 Cr at 1.99–2.01 Å, 1 Fe at 2.12 Å
O ×4 at 0.6316 0.8684 0.1316; neighbours 3 Li at 1.99 Å, 3 Cr at 2.01 Å
O ×4 at 0.6175 0.1175 0.3825; neighbours 4 Li at 1.87–2.38 Å, 3 Cr at 2.01 Å
O ×12 at 0.6135 0.6313 0.8832; neighbours 4 Li at 1.88–2.36 Å, 2 Cr at 1.99–2.01 Å, 1 Fe at 2.13 Å
Volume 143.5 Å³ per formula unit, formation energy -2.198 eV/atom

Tl2Nb2O7
Space group Ima2 (No. 46), 44 atoms in the conventional cell
Cell: a = 7.354 Å, b = 10.984 Å, c = 7.451 Å
Nb ×4 at 0.0000 0.5000 0.7316; neighbours 6 O at 1.86–2.18 Å
Nb ×4 at 0.7500 0.2639 0.0070; neighbours 6 O at 1.89–2.14 Å
Tl ×4 at 0.2500 0.2720 0.9699; neighbours 7 O at 2.06–2.91 Å
Tl ×4 at 0.0000 0.5000 0.2519; neighbours 8 O at 2.65–2.81 Å
O ×4 at 0.7500 0.1932 0.7520; neighbours 2 Nb at 1.89–2.05 Å, 2 Tl at 2.81 Å
O ×4 at 0.2500 0.4465 0.7826; neighbours 2 Nb at 1.97 Å, 1 Tl at 2.37 Å
O ×8 at 0.0598 0.6220 0.5687; neighbours 2 Nb at 1.86–2.14 Å, 2 Tl at 2.75–2.91 Å
O ×8 at 0.5531 0.1336 0.4413; neighbours 2 Nb at 1.90–2.18 Å, 2 Tl at 2.47–2.77 Å
O ×4 at 0.2500 0.1737 0.7343; neighbours 4 Tl at 2.06–2.65 Å
Volume 150.5 Å³ per formula unit, formation energy -2.116 eV/atom

Al6H16C5Cl12O6
Space group P-1 (No. 2), 90 atoms in the conventional cell
Cell: a = 8.663 Å, b = 9.932 Å, c = 18.848 Å, α = 99.34 °, β = 91.74 °, γ = 112.64 °
Al ×2 at 0.1214 0.7874 0.9674; neighbours 2 O at 1.80 Å, 2 Cl at 2.10 Å
Al ×2 at 0.0289 0.5821 0.8025; neighbours 2 O at 1.80 Å, 2 Cl at 2.09–2.11 Å
Al ×2 at 0.1979 0.9480 0.3432; neighbours 2 O at 1.80 Å, 2 Cl at 2.10 Å
Al ×2 at 0.3850 0.6818 0.8901; neighbours 2 O at 1.79 Å, 2 Cl at 2.08–2.12 Å
Al ×2 at 0.5777 0.9853 0.3419; neighbours 2 O at 1.80 Å, 2 Cl at 2.09 Å
Al ×2 at 0.5233 0.7252 0.6321; neighbours 2 O at 1.80 Å, 2 Cl at 2.09 Å
H ×2 at 0.0666 0.9152 0.8243; neighbours 1 C at 1.09 Å
H ×2 at 0.2097 0.6632 0.3597; neighbours 1 C at 1.08 Å
H ×2 at 0.1189 0.3167 0.8169; neighbours 1 C at 1.08 Å
H ×2 at 0.1779 0.3918 0.7370; neighbours 1 C at 1.09 Å
H ×2 at 0.3362 0.7719 0.4416; neighbours 1 C at 1.08 Å
H ×2 at 0.3229 0.7939 0.0806; neighbours 1 C at 1.09 Å
H ×2 at 0.1046 0.2261 0.4092; neighbours 1 C at 1.09 Å
H ×2 at 0.1343 0.2370 0.1937; neighbours 1 C at 1.09 Å
H ×2 at 0.0766 0.1185 0.1078; neighbours 1 C at 1.09 Å
H ×2 at 0.2896 0.6043 0.0503; neighbours 1 C at 1.08 Å
H ×2 at 0.1185 0.1095 0.4697; neighbours 1 C at 1.08 Å
H ×2 at 0.4283 0.7063 0.3672; neighbours 1 C at 1.09 Å
H ×2 at 0.3355 0.4087 0.8041; neighbours 1 C at 1.08 Å
H ×2 at 0.2758 0.2917 0.4787; neighbours 1 C at 1.09 Å
H ×2 at 0.4866 0.7499 0.0427; neighbours 1 C at 1.08 Å
H ×2 at 0.4381 0.8482 0.7319; neighbours 1 O at 0.98 Å
C ×2 at 0.0299 0.1688 0.1531; neighbours 3 H at 1.09 Å, 1 O at 1.48 Å
C ×2 at 0.2099 0.4052 0.7946; neighbours 3 H at 1.08 Å, 1 O at 1.47 Å
C ×2 at 0.3316 0.7464 0.3833; neighbours 3 H at 1.08 Å, 1 O at 1.47 Å
C ×2 at 0.3515 0.7166 0.0408; neighbours 3 H at 1.08 Å, 1 O at 1.47 Å
C ×2 at 0.1890 0.1956 0.4407; neighbours 3 H at 1.08 Å, 1 O at 1.47 Å
Cl ×2 at 0.1561 0.9567 0.2338; neighbours 1 Al at 2.10 Å
Cl ×2 at 0.0630 0.6476 0.7012; neighbours 1 Al at 2.11 Å
Cl ×2 at 0.2779 0.9588 0.5582; neighbours 1 Al at 2.10 Å
Cl ×2 at 0.0609 0.3247 0.9682; neighbours 1 Al at 2.10 Å
Cl ×2 at 0.0128 0.1818 0.6107; neighbours 1 Al at 2.10 Å
Cl ×2 at 0.1959 0.6016 0.1984; neighbours 1 Al at 2.09 Å
Cl ×2 at 0.4610 0.8795 0.8467; neighbours 1 Al at 2.12 Å
Cl ×2 at 0.3626 0.5983 0.5392; neighbours 1 Al at 2.09 Å
Cl ×2 at 0.2249 0.0202 0.9964; neighbours 1 Al at 2.10 Å
Cl ×2 at 0.4277 0.3988 0.2964; neighbours 1 Al at 2.10 Å
Cl ×2 at 0.5643 0.5981 0.9115; neighbours 1 Al at 2.08 Å
Cl ×2 at 0.3414 0.1186 0.7461; neighbours 1 Al at 2.09 Å
O ×2 at 0.0450 0.7347 0.8727; neighbours 1 C at 1.48 Å, 2 Al at 1.80 Å
O ×2 at 0.2877 0.7219 0.9687; neighbours 1 C at 1.47 Å, 2 Al at 1.79 Å
O ×2 at 0.2079 0.5473 0.8308; neighbours 1 C at 1.47 Å, 2 Al at 1.79 Å
O ×2 at 0.3625 0.8826 0.3550; neighbours 1 C at 1.47 Å, 2 Al at 1.80 Å
O ×2 at 0.4509 0.8566 0.6811; neighbours 1 H at 0.98 Å, 2 Al at 1.80 Å
O ×2 at 0.2873 0.1388 0.3916; neighbours 1 C at 1.47 Å, 2 Al at 1.80 Å
Volume 734.6 Å³ per formula unit, formation energy -1.284 eV/atom

LiW2O6
Space group Immm (No. 71), 36 atoms in the conventional cell
Cell: a = 7.397 Å, b = 7.400 Å, c = 7.437 Å
Li ×2 at 0.0000 0.5000 0.0000; neighbours 4 O at 2.11 Å
Li ×2 at 0.0000 0.0000 0.0000; neighbours 4 O at 2.10 Å
W ×8 at 0.2500 0.7500 0.7500; neighbours 6 O at 1.90–1.93 Å
O ×8 at 0.2931 0.1968 0.5000; neighbours 2 W at 1.93 Å, 1 Li at 2.11 Å
O ×8 at 0.5000 0.7932 0.7910; neighbours 2 W at 1.90 Å
O ×8 at 0.1978 0.0000 0.7972; neighbours 2 W at 1.92 Å, 1 Li at 2.10 Å
Volume 101.8 Å³ per formula unit, formation energy -2.243 eV/atom

MgMn4FeO8
Space group P-1 (No. 2), 14 atoms in the conventional cell
Cell: a = 5.808 Å, b = 5.953 Å, c = 6.033 Å, α = 118.29 °, β = 90.80 °, γ = 118.94 °
Mg ×1 at 0.5000 0.0000 0.5000; neighbours 6 O at 2.05–2.13 Å
Mn ×1 at 0.0000 0.5000 0.5000; neighbours 6 O at 1.96–2.25 Å
Mn ×1 at 0.0000 0.0000 0.0000; neighbours 6 O at 2.14–2.24 Å
Mn ×1 at 0.5000 0.5000 0.0000; neighbours 6 O at 2.12–2.26 Å
Mn ×1 at 0.0000 0.0000 0.5000; neighbours 6 O at 1.90–1.94 Å
Fe ×1 at 0.5000 0.5000 0.5000; neighbours 6 O at 1.98–2.05 Å
O ×2 at 0.7851 0.5558 0.3017; neighbours 3 Mn at 1.94–2.23 Å, 1 Fe at 2.05 Å
O ×2 at 0.2492 0.0392 0.2988; neighbours 2 Mn at 1.90–2.14 Å, 1 Fe at 2.01 Å, 1 Mg at 2.05 Å
O ×2 at 0.7495 0.4897 0.7165; neighbours 3 Mn at 1.97–2.26 Å, 1 Fe at 1.98 Å, 1 Mg at 2.13 Å
O ×2 at 0.2418 0.0155 0.7311; neighbours 4 Mn at 1.90–2.25 Å, 1 Mg at 2.07 Å
Volume 152.5 Å³ per formula unit, formation energy -2.061 eV/atom


Ternary oxides from TeO3 and oxides of the alkaline earth metals (±17 kJ/mol)

- Mg: reaction MgO + TeO3 → MgTeO4, energy per formula unit of product -98 kJ/mol
- Ca: reaction CaO + TeO3 → CaTeO4, energy per formula unit of product -167 kJ/mol
- Sr: reaction SrO + TeO3 → SrTeO4, energy per formula unit of product -210 kJ/mol
- Ba: reaction BaO + TeO3 → BaTeO4, energy per formula unit of product -241 kJ/mol


Ternary oxides from Ta2O5 and oxides of the 3d metals (±6 kcal/mol)

| element | reaction | energy per formula unit of product (kcal/mol) |
| --- | --- | --- |
| Mn | 4 MnO + Ta2O5 ⟶ Mn4Ta2O9 | -29 |
| Co | 4 CoO + Ta2O5 ⟶ Co4Ta2O9 | -18 |
| Zn | 4 ZnO + Ta2O5 ⟶ Zn4Ta2O9 | 1 |


Ternary oxides from MnO and oxides of group 13 (±3 kcal/mol)

B: reaction B2O3 + MnO ⟶ MnB2O4; energy per formula unit of product -13 kcal/mol; change in volume -1.7 %. Al: reaction Al2O3 + MnO ⟶ MnAl2O4; energy per formula unit of product -5 kcal/mol; change in volume 7.4 %. In: reaction In2O3 + MnO ⟶ MnIn2O4; energy per formula unit of product -2 kcal/mol; change in volume 6.1 %.


Crystal structures (±0.03 eV per atom)

### Fe2O3
Space group Cm (No. 8), 80 atoms in the conventional cell
Cell: a = 10.161 Å, b = 5.913 Å, c = 14.422 Å, β = 90.79 °
Fe ×2 at 0.3358 0.0000 0.9542; neighbours 4 O at 1.84–1.91 Å
Fe ×2 at 0.9836 0.0000 0.9927; neighbours 6 O at 1.91–2.10 Å
Fe ×4 at 0.5844 0.2490 0.8354; neighbours 6 O at 1.99–2.04 Å
Fe ×2 at 0.0084 0.0000 0.6314; neighbours 4 O at 1.81–1.92 Å
Fe ×2 at 0.6828 0.0000 0.6763; neighbours 6 O at 1.90–2.14 Å
Fe ×4 at 0.7505 0.7531 0.4988; neighbours 6 O at 1.90–2.07 Å
Fe ×2 at 0.3328 0.0000 0.3248; neighbours 6 O at 1.94–2.12 Å
Fe ×4 at 0.4134 0.7544 0.1686; neighbours 6 O at 1.92–2.08 Å
Fe ×2 at 0.3329 0.0000 0.7102; neighbours 4 O at 1.84–1.94 Å
Fe ×2 at 0.5045 0.0000 0.5004; neighbours 6 O at 1.91–2.04 Å
Fe ×2 at 0.9987 0.0000 0.3726; neighbours 4 O at 1.87–1.91 Å
Fe ×2 at 0.1666 0.0000 0.1666; neighbours 6 O at 1.93–2.06 Å
Fe ×2 at 0.6580 0.0000 0.0425; neighbours 4 O at 1.84–1.91 Å
O ×4 at 0.4281 0.2514 0.9168; neighbours 3 Fe at 1.84–1.99 Å
O ×2 at 0.0126 0.0000 0.7567; neighbours 3 Fe at 1.81–2.00 Å
O ×2 at 0.1557 0.0000 0.9154; neighbours 4 Fe at 1.91–2.09 Å
O ×4 at 0.5912 0.7644 0.5832; neighbours 4 Fe at 1.91–2.14 Å
O ×2 at 0.5125 0.0000 0.7513; neighbours 4 Fe at 1.91–2.05 Å
O ×4 at 0.7399 0.7491 0.7487; neighbours 3 Fe at 1.84–2.03 Å
O ×2 at 0.6546 0.0000 0.9146; neighbours 3 Fe at 1.84–1.99 Å
O ×2 at 0.6685 0.0000 0.4365; neighbours 3 Fe at 1.90 Å
O ×2 at 0.8306 0.0000 0.5845; neighbours 4 Fe at 1.92–2.07 Å
O ×2 at 0.1753 0.0000 0.4200; neighbours 4 Fe at 1.91–2.12 Å
O ×4 at 0.2569 0.7762 0.2417; neighbours 3 Fe at 1.92 Å
O ×4 at 0.4132 0.7628 0.4202; neighbours 4 Fe at 1.91–2.12 Å
O ×2 at 0.3358 0.0000 0.5755; neighbours 4 Fe at 1.94–2.05 Å
O ×2 at 0.3307 0.0000 0.0845; neighbours 4 Fe at 1.88–2.06 Å
O ×2 at 0.4825 0.0000 0.2424; neighbours 3 Fe at 1.93–1.94 Å
O ×2 at 0.8379 0.0000 0.0835; neighbours 4 Fe at 1.91–2.08 Å
O ×2 at 0.9979 0.0000 0.2428; neighbours 4 Fe at 1.87–2.05 Å
O ×4 at 0.5732 0.2690 0.0844; neighbours 4 Fe at 1.91–2.10 Å
Volume 54.2 Å³ per formula unit, formation energy -8.19 eV per formula unit

### V6O7F5
Space group P1 (No. 1), 18 atoms in the conventional cell
Cell: a = 4.590 Å, b = 5.527 Å, c = 7.574 Å, α = 85.82 °, β = 89.44 °, γ = 89.18 °
V ×1 at 0.4799 0.8471 0.6689; neighbours 3 O at 1.87–2.02 Å, 3 F at 1.99–2.06 Å
V ×1 at 0.4920 0.4952 0.9976; neighbours 4 O at 1.96–2.05 Å, 2 F at 2.04 Å
V ×1 at 0.5306 0.1715 0.3371; neighbours 4 O at 1.90–2.02 Å, 2 F at 2.07 Å
V ×1 at 0.0271 0.3228 0.6635; neighbours 3 O at 1.87–2.01 Å, 3 F at 2.01–2.04 Å
V ×1 at 0.9406 0.6673 0.3299; neighbours 3 O at 1.74–1.85 Å, 3 F at 2.06–2.11 Å
V ×1 at 0.0052 0.0049 0.0023; neighbours 4 O at 1.95–2.05 Å, 2 F at 2.02 Å
O ×1 at 0.8059 0.3773 0.4357; neighbours 3 V at 1.85–2.01 Å
O ×1 at 0.8036 0.6987 0.1069; neighbours 3 V at 1.80–2.05 Å
O ×1 at 0.6899 0.2007 0.1037; neighbours 3 V at 1.90–1.98 Å
O ×1 at 0.7173 0.8628 0.4430; neighbours 3 V at 1.74–2.02 Å
O ×1 at 0.3049 0.1262 0.5598; neighbours 3 V at 1.87–1.97 Å
O ×1 at 0.3028 0.7932 0.8954; neighbours 3 V at 1.90–1.99 Å
O ×1 at 0.1922 0.2962 0.8958; neighbours 3 V at 1.92–1.97 Å
F ×1 at 0.7974 0.0380 0.7675; neighbours 3 V at 1.99–2.02 Å
F ×1 at 0.7046 0.5376 0.7579; neighbours 3 V at 2.04–2.06 Å
F ×1 at 0.2928 0.4736 0.2402; neighbours 3 V at 2.04–2.07 Å
F ×1 at 0.2050 0.9596 0.2392; neighbours 3 V at 2.02–2.11 Å
F ×1 at 0.2083 0.6274 0.5558; neighbours 3 V at 1.99–2.11 Å
Volume 191.6 Å³ per formula unit, formation energy -49.46 eV per formula unit


Ternary oxides from K2O and oxides of group 6 (±18 kJ/mol)

element: Cr, Mo, W
reaction: 2 CrO3 + K2O → K2Cr2O7, 2 MoO3 + K2O → K2Mo2O7, 2 WO3 + K2O → K2W2O7
energy per formula unit of product (kJ/mol): -529, -451, -429
change in volume (%): -1.4, 5.0, -6.2


Solid-state reactions, energies at 0 K

MgO + 5 Fe2O3 → MgFe10O16
Formation energies (kJ/mol): MgO -603.7; Fe2O3 -830.3; MgFe10O16 -4653.5.
ΔE = 1×(-4653.5) − 1×(-603.7) − 5×(-830.3) ≈ 102 ± 40 kJ/mol

4 BaO + Sb2O5 → Ba4Sb2O9
Formation energies (kJ/mol): BaO -552.8; Sb2O5 -1018.1; Ba4Sb2O9 -3722.3.
ΔE = 1×(-3722.3) − 4×(-552.8) − 1×(-1018.1) ≈ -493 ± 20 kJ/mol